Coordination of Tb by Br alone, 40 crystal sites (computed)

neighbours  share
5           62%
6           22%
3           10%
4           5%

---

Lowest-energy products of mixtures of solids, 0 K

TbBr3 + PBr3: no products of lower energy found

CeO2 + Re: no products of lower energy found

---

TbBr3 + WBr4: no products of lower energy found

GeS2 + Ag: no products of lower energy found

8 HgCl2 + 16 Ag → 10 AgCl + 2 Ag3Hg + 3 Hg2Cl2
Formation energies (kcal/mol): HgCl2 -55.0; Ag 0.0; AgCl -30.5; Ag3Hg -4.2; Hg2Cl2 -62.9.
ΔE = 10×(-30.5) + 2×(-4.2) + 3×(-62.9) − 8×(-55.0) − 16×(0.0) ≈ -62 ± 18 kcal/mol

2 TaBr5 + 5 Cu → 5 CuBr + Ta2Br5
Formation energies (kcal/mol): TaBr5 -138.63; Cu 0.00; CuBr -23.47; Ta2Br5 -165.21.
ΔE = 5×(-23.47) + 1×(-165.21) − 2×(-138.63) − 5×(0.00) ≈ -5 ± 8 kcal/mol

ThF4 + Co: no products of lower energy found

3 SnO2 + 4 Ho → 3 Sn + 2 Ho2O3
Formation energies (kcal/mol): SnO2 -138; Ho 0; Sn 0; Ho2O3 -451.
ΔE = 3×(0) + 2×(-451) − 3×(-138) − 4×(0) = -488 ± 6 kcal/mol

MgS + Sc2S3 → MgSc2S4
Formation energies (kcal/mol): MgS -80.51; Sc2S3 -255.36; MgSc2S4 -338.39.
ΔE = 1×(-338.39) − 1×(-80.51) − 1×(-255.36) ≈ -3 ± 4 kcal/mol

Pm2S3 + 2 US3 → 2 PmS2 + U2S5
Formation energies (kcal/mol): Pm2S3 -272.2; US3 -131.2; PmS2 -144.6; U2S5 -258.2.
ΔE = 2×(-144.6) + 1×(-258.2) − 1×(-272.2) − 2×(-131.2) ≈ -13 ± 7 kcal/mol

---

4 TbBr3 + 4 Nd -> Tb + Nd4Br9 + 3 TbBr
Formation energies (eV): TbBr3 -8.102; Nd 0.000; Tb 0.000; Nd4Br9 -26.872; TbBr -2.790.
ΔE = 1×(0.000) + 1×(-26.872) + 3×(-2.790) − 4×(-8.102) − 4×(0.000) ≈ -2.83 ± 0.4 eV

NaCl + TiCl4: no products of lower energy found

TbBr3 + DyBr3: no products of lower energy found

GdN + Sm: no products of lower energy found

UTe3 + Ga2Te3: no products of lower energy found

ThBr4 + ScBr3: no products of lower energy found

---

TbBr3 + GdBr3: no products of lower energy found

TlI + Tc: no products of lower energy found

Nd2Te3 + Pb: no products of lower energy found

6 HgSe + 5 Pt -> PtHg4 + 2 HgPt2Se3
Formation energies (eV): HgSe -0.55; Pt 0.00; PtHg4 -0.74; HgPt2Se3 -2.19.
ΔE = 1×(-0.74) + 2×(-2.19) − 6×(-0.55) − 5×(0.00) = -1.82 ± 0.7 eV

2 AsF5 + 5 Sr -> 2 As + 5 SrF2
Formation energies (eV): AsF5 -13.223; Sr 0.000; As 0.000; SrF2 -12.767.
ΔE = 2×(0.000) + 5×(-12.767) − 2×(-13.223) − 5×(0.000) ≈ -37.39 ± 0.3 eV

BiCl3 + 3 Rb -> Bi + 3 RbCl
Formation energies (eV): BiCl3 -4.024; Rb 0.000; Bi 0.000; RbCl -4.519.
ΔE = 1×(0.000) + 3×(-4.519) − 1×(-4.024) − 3×(0.000) ≈ -9.53 ± 0.14 eV

Hg2Cl2 + Mn -> 2 Hg + MnCl2
Formation energies (eV): Hg2Cl2 -2.7272; Mn 0.0000; Hg 0.0000; MnCl2 -5.1225.
ΔE = 2×(0.0000) + 1×(-5.1225) − 1×(-2.7272) − 1×(0.0000) ≈ -2.40 ± 0.1 eV

5 MnF4 + 4 Nb -> 5 MnF2 + 2 Nb2F5
Formation energies (eV): MnF4 -11.490; Nb 0.000; MnF2 -8.967; Nb2F5 -19.941.
ΔE = 5×(-8.967) + 2×(-19.941) − 5×(-11.490) − 4×(0.000) ≈ -27.27 ± 0.6 eV

---

Crystal structures (±1.2 kcal/mol per atom)

### TbH7C4O11
Space group P-1 (No. 2), 92 atoms in the conventional cell
Cell: a = 8.738 Å, b = 8.740 Å, c = 12.610 Å, α = 89.04 °, β = 88.74 °, γ = 89.99 °
Tb ×2 at 0.7425 0.2589 0.7912
Tb ×2 at 0.7539 0.2401 0.2910
H ×2 at 0.7674 0.7812 0.0296
H ×2 at 0.2161 0.2712 0.5292
H ×2 at 0.7625 0.5605 0.0744
H ×2 at 0.7527 0.9546 0.0846
H ×2 at 0.4344 0.2660 0.5757
H ×2 at 0.0393 0.2564 0.5833
H ×2 at 0.6735 0.5835 0.9681
H ×2 at 0.8280 0.9435 0.9637
H ×2 at 0.4180 0.1756 0.4694
H ×2 at 0.0580 0.3303 0.4623
H ×2 at 0.8284 0.2824 0.0212
H ×2 at 0.6519 0.2697 0.0308
H ×2 at 0.7163 0.3317 0.5205
H ×2 at 0.7287 0.1552 0.5312
C ×2 at 0.0267 0.4867 0.8050
C ×2 at 0.4590 0.0314 0.7979
C ×2 at 0.5269 0.5245 0.3009
C ×2 at 0.9824 0.9565 0.3017
C ×2 at 0.9512 0.5346 0.7003
C ×2 at 0.5416 0.9857 0.6941
C ×2 at 0.4837 0.4484 0.1961
C ×2 at 0.0328 0.0385 0.1980
O ×2 at 0.7022 0.6334 0.0336
O ×2 at 0.8156 0.8909 0.0349
O ×2 at 0.3641 0.2055 0.5346
O ×2 at 0.1061 0.3191 0.5337
O ×2 at 0.7392 0.2474 0.9849
O ×2 at 0.7523 0.2417 0.4844
O ×2 at 0.9615 0.3844 0.8590
O ×2 at 0.5204 0.1283 0.8538
O ×2 at 0.6273 0.4610 0.3547
O ×2 at 0.8835 0.0197 0.3578
O ×2 at 0.1493 0.5536 0.8262
O ×2 at 0.3322 0.9665 0.8177
O ×2 at 0.4576 0.6462 0.3233
O ×2 at 0.0449 0.8289 0.3202
O ×2 at 0.0155 0.6423 0.6483
O ×2 at 0.4826 0.8780 0.6448
O ×2 at 0.3779 0.5108 0.1456
O ×2 at 0.1424 0.9777 0.1471
O ×2 at 0.8350 0.4640 0.6744
O ×2 at 0.6597 0.0593 0.6686
O ×2 at 0.5569 0.3313 0.1706
O ×2 at 0.9617 0.1557 0.1721
Volume 240.7 Å³ per formula unit, formation energy -801 kcal/mol

---

### ZrNiSb
Space group Pnma (No. 62), 12 atoms in the conventional cell
Cell: a = 6.713 Å, b = 4.155 Å, c = 7.542 Å
Zr ×4 at 0.4993 0.2500 0.3043
Ni ×4 at 0.1776 0.7500 0.4141
Sb ×4 at 0.2896 0.7500 0.0934
Volume 52.6 Å³ per formula unit, formation energy -54 kcal/mol

---

### TlPt2S3
Space group P-3m1 (No. 164), 12 atoms in the conventional cell
Cell: a = 7.070 Å, c = 5.758 Å
Tl ×2 at 0.6667 0.3333 0.6256
Pt ×1 at 0.0000 0.0000 0.0000
Pt ×3 at 0.0000 0.5000 0.0000
S ×6 at 0.8309 0.1691 0.2057
Volume 124.6 Å³ per formula unit, formation energy -59 kcal/mol

---

### Sb3N5
Space group Cmcm (No. 63), 32 atoms in the conventional cell
Cell: a = 3.954 Å, b = 10.482 Å, c = 10.312 Å
Sb ×4 at 0.0000 0.3170 0.2500
Sb ×8 at 0.5000 0.1355 0.4355
N ×4 at 0.5000 0.2411 0.2500
N ×8 at 0.0000 0.4499 0.3873
N ×8 at 0.0000 0.1965 0.4249
Volume 106.9 Å³ per formula unit, formation energy 122 kcal/mol

---

Crystal structures (±0.07 eV/atom)

### TbH10C6N3S6O17F18
Space group P2_1/c (No. 14), 244 atoms in the conventional cell
Cell: a = 12.799 Å, b = 18.287 Å, c = 17.410 Å, β = 132.60 °
Tb: neighbours 8 O at 2.32–2.42 Å
H: neighbours 1 O at 0.97 Å
C: neighbours 3 F at 1.32 Å, 1 S at 1.84 Å
S: neighbours 2 O at 1.42–1.45 Å, 1 N at 1.56–1.60 Å, 1 C at 1.84 Å
N: neighbours 2 S at 1.56–1.60 Å
O: neighbours 0 to 2 H at 0.97 Å, 0 to 1 Tb at 2.32–2.42 Å, 0 to 1 S at 1.42–1.45 Å
F: neighbours 1 C at 1.32 Å
Volume 749.9 Å³ per formula unit, formation energy -1.368 eV/atom

### Ba2Fe2ClF7
Space group P-1 (No. 2), 24 atoms in the conventional cell
Cell: a = 5.740 Å, b = 7.792 Å, c = 8.961 Å, α = 73.34 °, β = 89.92 °, γ = 89.83 °
Ba ×2; neighbours 6 F at 2.63–2.73 Å, 3 Cl at 3.26–3.33 Å
Ba ×2; neighbours 10 F at 2.65–2.93 Å
Fe ×2; neighbours 5 F at 1.96–2.11 Å, 1 Cl at 2.54 Å
Fe ×2; neighbours 5 F at 1.96–2.11 Å, 1 Cl at 2.54 Å
Cl ×2; neighbours 2 Fe at 2.54 Å, 3 Ba at 3.26–3.33 Å
F ×2; neighbours 2 Fe at 1.96–2.11 Å, 1 Ba at 2.79 Å
F ×2; neighbours 2 Fe at 1.96–2.11 Å, 1 Ba at 2.80 Å
F ×2; neighbours 1 Fe at 2.07 Å, 3 Ba at 2.64–2.73 Å
F ×2; neighbours 1 Fe at 2.00 Å, 3 Ba at 2.63–2.76 Å
F ×2; neighbours 2 Fe at 2.07 Å, 2 Ba at 2.89–2.93 Å
F ×2; neighbours 1 Fe at 2.06 Å, 3 Ba at 2.64–2.80 Å
F ×2; neighbours 1 Fe at 1.99 Å, 3 Ba at 2.65–2.80 Å
Volume 192.0 Å³ per formula unit, formation energy -3.204 eV/atom

### PbTi4P6O24
Space group R-3 (No. 148), 105 atoms in the conventional cell
Cell: a = 8.264 Å, c = 22.636 Å
Ti ×6; neighbours 6 O at 1.86–2.01 Å
Ti ×6; neighbours 6 O at 1.89–1.98 Å
P ×18; neighbours 4 O at 1.52 Å
Pb ×3; neighbours 6 O at 2.56 Å
O ×18; neighbours 1 P at 1.53 Å, 1 Ti at 2.01 Å, 1 Pb at 2.56 Å
O ×18; neighbours 1 P at 1.52 Å, 1 Ti at 1.98 Å
O ×18; neighbours 1 P at 1.52 Å, 1 Ti at 1.89 Å
O ×18; neighbours 1 P at 1.53 Å, 1 Ti at 1.86 Å
Volume 446.3 Å³ per formula unit, formation energy -2.752 eV/atom

### NaPu
Space group C2/m (No. 12), 12 atoms in the conventional cell
Cell: a = 4.644 Å, b = 4.667 Å, c = 16.489 Å, β = 90.13 °
Na ×4; neighbours 8 Na at 3.29–3.83 Å, 4 Pu at 3.75 Å
Na ×2; neighbours 12 Na at 3.29–3.83 Å
Pu ×2; neighbours 16 Pu at 3.24–4.67 Å
Pu ×4; neighbours 13 Pu at 3.24–4.67 Å, 4 Na at 3.75 Å
Volume 59.6 Å³ per formula unit, formation energy 0.130 eV/atom

---

Polymorphs of TbC2 (±0.5 kcal/mol)

1) Immm, 43.6 Å³ per formula unit, energy above the lowest 6.6 kcal/mol; a = 3.688 Å, b = 4.707 Å, c = 5.026 Å
   Tb (0.500, 0.500, 0.500): 8 C at 2.51–2.59 Å, 12 Tb at 3.69–4.71 Å
   C (0.000, 0.137, 0.500): 1 C at 1.29 Å, 4 Tb at 2.51–2.59 Å
2) I4/mmm, 41.6 Å³ per formula unit, energy above the lowest 0.0 kcal/mol; a = 3.665 Å, c = 6.199 Å
   Tb (0.500, 0.500, 0.500): 10 C at 2.45–2.67 Å, 12 Tb at 3.66–4.04 Å
   C (0.500, 0.500, 0.104): 1 C at 1.29 Å, 5 Tb at 2.45–2.67 Å

---

Crystal structure (±0.03 eV per atom)

CsTbCdTe3
Space group Cmcm (No. 63), 24 atoms in the conventional cell
Cell: a = 4.474 Å, b = 16.645 Å, c = 11.703 Å
Cs ×4 at 0.5000 0.2488 0.7500; neighbours 8 Te at 3.79–4.03 Å, 3 Cd at 4.16–4.81 Å, 2 Cs at 4.47 Å, 2 Tb at 5.10 Å
Tb ×4 at 0.5000 0.5000 0.0000; neighbours 6 Te at 3.10–3.12 Å, 4 Cd at 3.74 Å, 2 Tb at 4.47 Å, 2 Cs at 5.10 Å
Cd ×4 at 0.0000 0.4598 0.7500; neighbours 4 Te at 2.78–2.84 Å, 4 Tb at 3.74 Å, 3 Cs at 4.16–4.81 Å
Te ×8 at 0.0000 0.3748 0.5458; neighbours 1 Cd at 2.78 Å, 2 Tb at 3.10 Å, 3 Cs at 3.89–4.03 Å
Te ×4 at 0.5000 0.4347 0.2500; neighbours 2 Cd at 2.84 Å, 2 Tb at 3.12 Å, 2 Cs at 3.79 Å
Volume 217.9 Å³ per formula unit, formation energy -7.73 eV per formula unit

---

Crystal structures (±0.05 eV/atom)

### Tb2Cu2Cd
Space group P4/mbm (No. 127), 10 atoms in the conventional cell
Cell: a = 7.497 Å, c = 3.723 Å
Tb ×4; neighbours 6 Cu at 2.86–2.92 Å, 4 Cd at 3.34 Å, 7 Tb at 3.71–3.91 Å
Cd ×2; neighbours 4 Cu at 2.99 Å, 8 Tb at 3.34 Å
Cu ×4; neighbours 1 Cu at 2.54 Å, 6 Tb at 2.86–2.92 Å, 2 Cd at 2.99 Å
Volume 104.6 Å³ per formula unit, formation energy −0.298 eV/atom

### AgTh2P2O
Space group P4/mmm (No. 123), 6 atoms in the conventional cell
Cell: a = 3.297 Å, c = 14.568 Å
Th ×2; neighbours 1 O at 2.12 Å, 1 P at 2.80 Å
Ag ×1; neighbours 2 P at 2.37 Å, 4 Ag at 3.30 Å
P ×2; neighbours 1 Ag at 2.37 Å, 1 Th at 2.80 Å
O ×1; neighbours 2 Th at 2.12 Å
Volume 158.4 Å³ per formula unit, formation energy −0.191 eV/atom

### SiC
Space group R3m (No. 160), 48 atoms in the conventional cell
Cell: a = 3.073 Å, c = 60.284 Å
Si ×3; neighbours 4 C at 1.88 Å
Si ×3; neighbours 4 C at 1.88 Å
Si ×3; neighbours 4 C at 1.88 Å
Si ×3; neighbours 4 C at 1.88 Å
Si ×3; neighbours 4 C at 1.88 Å
Si ×3; neighbours 4 C at 1.88 Å
Si ×3; neighbours 4 C at 1.88 Å
Si ×3; neighbours 4 C at 1.88 Å
C ×3; neighbours 4 Si at 1.88 Å
C ×3; neighbours 4 Si at 1.88 Å
C ×3; neighbours 4 Si at 1.88 Å
C ×3; neighbours 4 Si at 1.88 Å
C ×3; neighbours 4 Si at 1.88 Å
C ×3; neighbours 4 Si at 1.88 Å
C ×3; neighbours 4 Si at 1.88 Å
C ×3; neighbours 4 Si at 1.88 Å
Volume 20.5 Å³ per formula unit, formation energy −0.362 eV/atom

### KBiHf4O12
Space group Amm2 (No. 38), 36 atoms in the conventional cell
Cell: a = 8.422 Å, b = 8.082 Å, c = 7.653 Å
K ×2; neighbours 10 O at 2.48–3.05 Å
Hf ×8; neighbours 6 O at 1.98–2.17 Å
Bi ×2; neighbours 6 O at 2.08–2.16 Å
O ×8; neighbours 2 Hf at 1.98 Å, 1 K at 2.48 Å
O ×4; neighbours 2 Hf at 2.15 Å, 1 Bi at 2.16 Å
O ×4; neighbours 2 Hf at 2.14 Å, 1 Bi at 2.15 Å, 1 K at 3.05 Å
O ×4; neighbours 2 Hf at 2.17 Å, 2 K at 2.75–2.89 Å
O ×4; neighbours 1 Bi at 2.08 Å, 2 Hf at 2.14 Å
Volume 260.5 Å³ per formula unit, formation energy −2.556 eV/atom

### MgYbO3
Space group Amm2 (No. 38), 10 atoms in the conventional cell
Cell: a = 3.783 Å, b = 4.126 Å, c = 9.096 Å
Yb ×2; neighbours 6 O at 2.16–2.29 Å
Mg ×2; neighbours 5 O at 1.96–2.08 Å
O ×2; neighbours 1 Mg at 1.96 Å, 2 Yb at 2.16 Å
O ×2; neighbours 2 Mg at 2.04 Å, 2 Yb at 2.20 Å
O ×2; neighbours 2 Mg at 2.08 Å, 2 Yb at 2.29 Å
Volume 71.0 Å³ per formula unit, formation energy −2.696 eV/atom

### Cs2Re2Se5
Space group R-3c (No. 167), 162 atoms in the conventional cell
Cell: a = 14.403 Å, c = 28.653 Å
Cs ×36; neighbours 9 Se at 3.48–4.39 Å
Re ×36; neighbours 5 Se at 2.51–2.59 Å, 4 Re at 2.63 Å
Se ×36; neighbours 1 Se at 2.38 Å, 1 Re at 2.59 Å, 4 Cs at 3.56–4.39 Å
Se ×36; neighbours 3 Re at 2.52 Å, 3 Cs at 3.57–4.17 Å
Se ×12; neighbours 3 Re at 2.51 Å, 3 Cs at 3.53 Å
Se ×6; neighbours 6 Cs at 3.48 Å
Volume 286.0 Å³ per formula unit, formation energy −0.811 eV/atom